# Relaxed crystal structure (calculated, from a machine-learned potential, ±0.7 kcal/mol per atom)

### MgSi5O10
Space group P-4m2 (No. 115), 16 atoms in the conventional cell
Cell: a = 6.894 Å, c = 6.394 Å
Mg ×1 at 0.0000 0.0000 0.0000
Si ×4 at 0.7696 0.5000 0.6192; neighbours 4 O at 1.59–1.61 Å
Si ×1 at 0.5000 0.5000 0.0000; neighbours 4 O at 1.61 Å
O ×4 at 0.6917 0.5000 0.8564; neighbours 2 Si at 1.61 Å
O ×4 at 0.6910 0.6910 0.5000; neighbours 2 Si at 1.61 Å
O ×2 at 0.0000 0.5000 0.6198; neighbours 2 Si at 1.59 Å
Volume 303.9 Å³ per formula unit, formation energy −1054 kcal/mol

# Relaxed crystal structures (±1.2 kcal/mol per atom)

Mg2Si3
Space group P1 (No. 1), 20 atoms in the conventional cell
Cell: a = 5.767 Å, b = 5.816 Å, c = 11.885 Å, α = 94.47 °, β = 91.61 °, γ = 106.58 °
Mg ×1 at 0.6751 0.0409 0.7686
Mg ×1 at 0.9582 0.9389 0.2480
Mg ×1 at 0.0038 0.1641 0.0236
Mg ×1 at 0.5221 0.2163 0.0145
Mg ×1 at 0.8537 0.4299 0.2817
Mg ×1 at 0.0503 0.5932 0.8373
Mg ×1 at 0.2698 0.3701 0.4495
Mg ×1 at 0.7755 0.5234 0.5869
Si ×1 at 0.9270 0.6058 0.0711
Si ×1 at 0.6439 0.7630 0.9639
Si ×1 at 0.2161 0.1943 0.8330
Si ×1 at 0.3546 0.6815 0.1066
Si ×1 at 0.5079 0.0069 0.2500
Si ×1 at 0.1345 0.9150 0.6719
Si ×1 at 0.2702 0.8167 0.3984
Si ×1 at 0.8761 0.0602 0.5400
Si ×1 at 0.6612 0.7358 0.4032
Si ×1 at 0.4570 0.0818 0.5572
Si ×1 at 0.5373 0.5317 0.7845
Si ×1 at 0.3061 0.3305 0.2103
Volume 95.1 Å³ per formula unit, formation energy 15 kcal/mol

Mg9Si5
Space group P1 (No. 1), 28 atoms in the conventional cell
Cell: a = 6.944 Å, b = 7.486 Å, c = 12.644 Å, α = 74.39 °, β = 74.73 °, γ = 62.46 °
Mg ×1 at 0.6686 0.2270 0.6478
Mg ×1 at 0.3894 0.9572 0.5786
Mg ×1 at 0.3618 0.6336 0.4902
Mg ×1 at 0.6093 0.2323 0.4133
Mg ×1 at 0.1428 0.3519 0.6311
Mg ×1 at 0.8414 0.6223 0.4125
Mg ×1 at 0.3189 0.9201 0.1113
Mg ×1 at 0.6553 0.0623 0.9318
Mg ×1 at 0.7366 0.3017 0.0982
Mg ×1 at 0.3497 0.6295 0.9663
Mg ×1 at 0.9033 0.7013 0.1021
Mg ×1 at 0.1630 0.3740 0.9080
Mg ×1 at 0.5186 0.0037 0.2790
Mg ×1 at 0.4345 0.9640 0.8036
Mg ×1 at 0.2738 0.5334 0.2541
Mg ×1 at 0.7690 0.4084 0.8245
Mg ×1 at 0.0100 0.2786 0.2600
Mg ×1 at 0.9163 0.7653 0.6991
Si ×1 at 0.9509 0.9333 0.2857
Si ×1 at 0.0212 0.0062 0.4623
Si ×1 at 0.0503 0.0165 0.7626
Si ×1 at 0.0394 0.0287 0.9586
Si ×1 at 0.6090 0.6020 0.2717
Si ×1 at 0.3289 0.6403 0.7513
Si ×1 at 0.3399 0.2913 0.0990
Si ×1 at 0.7263 0.6703 0.9433
Si ×1 at 0.6751 0.5935 0.6247
Si ×1 at 0.1965 0.2514 0.4290
Volume 276.9 Å³ per formula unit, formation energy 4 kcal/mol

Mg5Si9
Space group P1 (No. 1), 28 atoms in the conventional cell
Cell: a = 7.059 Å, b = 7.149 Å, c = 12.545 Å, α = 83.95 °, β = 76.36 °, γ = 61.91 °
Mg ×1 at 0.4944 0.0659 0.7205
Mg ×1 at 0.2397 0.9351 0.4477
Mg ×1 at 0.4711 0.4205 0.5236
Mg ×1 at 0.8101 0.5421 0.3708
Mg ×1 at 0.0367 0.3775 0.5634
Mg ×1 at 0.7556 0.9484 0.4708
Mg ×1 at 0.4721 0.6593 0.2241
Mg ×1 at 0.8309 0.8182 0.9040
Mg ×1 at 0.5944 0.2196 0.1145
Mg ×1 at 0.5050 0.5953 0.9552
Si ×1 at 0.9040 0.7255 0.1362
Si ×1 at 0.1593 0.3394 0.8931
Si ×1 at 0.6956 0.2409 0.3085
Si ×1 at 0.1911 0.8273 0.7014
Si ×1 at 0.1971 0.5136 0.2263
Si ×1 at 0.7636 0.2810 0.7838
Si ×1 at 0.2309 0.1690 0.2668
Si ×1 at 0.7386 0.6286 0.7474
Si ×1 at 0.0081 0.1573 0.1596
Si ×1 at 0.8924 0.0855 0.6189
Si ×1 at 0.0805 0.0629 0.8556
Si ×1 at 0.1110 0.8925 0.0291
Si ×1 at 0.6070 0.9426 0.2792
Si ×1 at 0.1304 0.5226 0.7262
Si ×1 at 0.5116 0.2163 0.9232
Si ×1 at 0.8614 0.4715 0.0489
Si ×1 at 0.5592 0.7212 0.5923
Si ×1 at 0.1486 0.6204 0.4087
Volume 271.4 Å³ per formula unit, formation energy 41 kcal/mol

MgSi2
Space group Pbam (No. 55), 12 atoms in the conventional cell
Cell: a = 7.806 Å, b = 9.276 Å, c = 2.733 Å
Mg ×4 at 0.3040 0.9028 0.5000
Si ×4 at 0.4200 0.6133 0.0000
Si ×4 at 0.8889 0.3233 0.0000
Volume 49.5 Å³ per formula unit, formation energy 14 kcal/mol

Mg2Si3
Space group C2/m (No. 12), 20 atoms in the conventional cell
Cell: a = 17.621 Å, b = 3.516 Å, c = 5.930 Å, β = 106.59 °
Mg ×4 at 0.7994 0.5000 0.6845
Mg ×4 at 0.9237 0.0000 0.0578
Si ×4 at 0.9595 0.5000 0.6374
Si ×4 at 0.8664 0.0000 0.4509
Si ×4 at 0.7993 0.5000 0.1270
Volume 88.0 Å³ per formula unit, formation energy 17 kcal/mol

Mg7Si4
Space group P1 (No. 1), 22 atoms in the conventional cell
Cell: a = 5.746 Å, b = 6.111 Å, c = 12.756 Å, α = 100.09 °, β = 97.24 °, γ = 91.03 °
Mg ×1 at 0.6962 0.9557 0.1314
Mg ×1 at 0.0220 0.4128 0.2269
Mg ×1 at 0.4971 0.5441 0.4984
Mg ×1 at 0.7042 0.7780 0.3364
Mg ×1 at 0.5189 0.4399 0.1292
Mg ×1 at 0.7438 0.3784 0.7151
Mg ×1 at 0.6154 0.8676 0.7169
Mg ×1 at 0.5204 0.0691 0.5208
Mg ×1 at 0.9988 0.4985 0.0001
Mg ×1 at 0.1540 0.0294 0.0327
Mg ×1 at 0.4991 0.6683 0.9114
Mg ×1 at 0.5535 0.1760 0.9156
Mg ×1 at 0.0117 0.2867 0.4986
Mg ×1 at 0.0026 0.8238 0.5729
Si ×1 at 0.0157 0.1163 0.8317
Si ×1 at 0.2500 0.7868 0.1900
Si ×1 at 0.6796 0.2537 0.3261
Si ×1 at 0.2547 0.5631 0.6962
Si ×1 at 0.0126 0.7260 0.8360
Si ×1 at 0.2815 0.1577 0.3309
Si ×1 at 0.1977 0.7948 0.3778
Si ×1 at 0.2703 0.1772 0.7010
Volume 218.6 Å³ per formula unit, formation energy 17 kcal/mol

Mg5Si6
Space group P1 (No. 1), 22 atoms in the conventional cell
Cell: a = 4.975 Å, b = 6.394 Å, c = 13.760 Å, α = 88.00 °, β = 80.26 °, γ = 79.79 °
Mg ×1 at 0.8210 0.0138 0.0007
Mg ×1 at 0.9426 0.5610 0.5337
Mg ×1 at 0.1954 0.1257 0.4054
Mg ×1 at 0.9487 0.0536 0.6345
Mg ×1 at 0.4141 0.8021 0.9074
Mg ×1 at 0.1609 0.3116 0.0795
Mg ×1 at 0.5051 0.6338 0.3617
Mg ×1 at 0.4451 0.3054 0.5747
Mg ×1 at 0.5040 0.3016 0.8637
Mg ×1 at 0.3424 0.8086 0.1428
Si ×1 at 0.6310 0.4616 0.0394
Si ×1 at 0.9499 0.6249 0.9235
Si ×1 at 0.3895 0.7411 0.5614
Si ×1 at 0.6878 0.9551 0.4664
Si ×1 at 0.7698 0.9861 0.1938
Si ×1 at 0.0634 0.1485 0.8221
Si ×1 at 0.5391 0.5945 0.7173
Si ×1 at 0.0803 0.4340 0.2770
Si ×1 at 0.6537 0.3586 0.2133
Si ×1 at 0.0302 0.5036 0.7549
Si ×1 at 0.4377 0.9738 0.7090
Si ×1 at 0.9880 0.8049 0.3212
Volume 212.3 Å³ per formula unit, formation energy 38 kcal/mol

Mg4Si7
Space group P1 (No. 1), 22 atoms in the conventional cell
Cell: a = 4.112 Å, b = 6.885 Å, c = 14.266 Å, α = 76.49 °, β = 82.88 °, γ = 86.13 °
Mg ×1 at 0.2249 0.2906 0.9341
Mg ×1 at 0.3749 0.8455 0.5080
Mg ×1 at 0.9812 0.7593 0.3509
Mg ×1 at 0.8046 0.9515 0.6538
Mg ×1 at 0.2711 0.8885 0.8439
Mg ×1 at 0.6741 0.2467 0.1047
Mg ×1 at 0.8721 0.1798 0.4208
Mg ×1 at 0.8641 0.5064 0.5786
Si ×1 at 0.7278 0.6450 0.9647
Si ×1 at 0.7216 0.0080 0.9600
Si ×1 at 0.1924 0.5922 0.0588
Si ×1 at 0.1169 0.9179 0.1015
Si ×1 at 0.3221 0.2008 0.5527
Si ×1 at 0.4448 0.5100 0.4418
Si ×1 at 0.5779 0.8471 0.2019
Si ×1 at 0.7975 0.2037 0.7973
Si ×1 at 0.2995 0.6391 0.7075
Si ×1 at 0.1244 0.3687 0.2219
Si ×1 at 0.4255 0.0683 0.3088
Si ×1 at 0.7705 0.5569 0.8102
Si ×1 at 0.3282 0.2761 0.7052
Si ×1 at 0.5765 0.4980 0.2765
Volume 194.7 Å³ per formula unit, formation energy 37 kcal/mol

### MgSi2
Space group C2/m (No. 12), 6 atoms in the conventional cell
Cell: a = 9.360 Å, b = 3.360 Å, c = 3.397 Å, β = 97.13 °
Mg ×2 at 0.0000 0.0000 0.5000
Si ×4 at 0.2064 0.5000 0.2252
Volume 53.0 Å³ per formula unit, formation energy 16 kcal/mol

### Mg6Si5
Space group P1 (No. 1), 22 atoms in the conventional cell
Cell: a = 5.368 Å, b = 6.062 Å, c = 13.582 Å, α = 101.33 °, β = 95.76 °, γ = 96.17 °
Mg ×1 at 0.8593 0.5136 0.0777
Mg ×1 at 0.8856 0.2812 0.4780
Mg ×1 at 0.5988 0.8905 0.7257
Mg ×1 at 0.7031 0.4214 0.2934
Mg ×1 at 0.5521 0.8921 0.2680
Mg ×1 at 0.7790 0.4529 0.8449
Mg ×1 at 0.4449 0.3086 0.6150
Mg ×1 at 0.3714 0.7311 0.4903
Mg ×1 at 0.0557 0.0678 0.1697
Mg ×1 at 0.8052 0.9842 0.9501
Mg ×1 at 0.2899 0.7366 0.9935
Mg ×1 at 0.3303 0.2256 0.9263
Si ×1 at 0.0502 0.8859 0.3445
Si ×1 at 0.8565 0.7459 0.4815
Si ×1 at 0.0936 0.8422 0.8033
Si ×1 at 0.3798 0.4709 0.1306
Si ×1 at 0.3512 0.2354 0.4018
Si ×1 at 0.1093 0.9236 0.6400
Si ×1 at 0.9453 0.2698 0.6701
Si ×1 at 0.2000 0.5024 0.2907
Si ×1 at 0.5535 0.1132 0.1100
Si ×1 at 0.2784 0.5052 0.7916
Volume 213.7 Å³ per formula unit, formation energy 16 kcal/mol

### Mg5Si6
Space group P1 (No. 1), 22 atoms in the conventional cell
Cell: a = 4.368 Å, b = 8.205 Å, c = 12.036 Å, α = 103.89 °, β = 98.87 °, γ = 91.24 °
Mg ×1 at 0.2476 0.0433 0.5106
Mg ×1 at 0.9668 0.5705 0.9413
Mg ×1 at 0.5788 0.7187 0.1222
Mg ×1 at 0.4191 0.2657 0.9290
Mg ×1 at 0.8568 0.2966 0.7112
Mg ×1 at 0.6616 0.5776 0.3197
Mg ×1 at 0.5826 0.1439 0.1869
Mg ×1 at 0.5234 0.8547 0.9168
Mg ×1 at 0.7402 0.7767 0.5553
Mg ×1 at 0.7340 0.3004 0.4482
Si ×1 at 0.2166 0.5656 0.4741
Si ×1 at 0.3091 0.3799 0.5988
Si ×1 at 0.9625 0.1574 0.0258
Si ×1 at 0.0781 0.8950 0.0747
Si ×1 at 0.1442 0.8510 0.2712
Si ×1 at 0.3094 0.9608 0.7152
Si ×1 at 0.9937 0.7412 0.7580
Si ×1 at 0.0904 0.5471 0.1676
Si ×1 at 0.1523 0.3493 0.2889
Si ×1 at 0.3976 0.5104 0.8055
Si ×1 at 0.8481 0.0442 0.8166
Si ×1 at 0.6882 0.9462 0.3649
Volume 206.5 Å³ per formula unit, formation energy 27 kcal/mol

### MgSi
Space group P-1 (No. 2), 12 atoms in the conventional cell
Cell: a = 5.568 Å, b = 5.573 Å, c = 7.606 Å, α = 107.05 °, β = 91.04 °, γ = 100.16 °
Mg ×2 at 0.2304 0.3120 0.9613
Mg ×2 at 0.8884 0.2908 0.3018
Mg ×2 at 0.6358 0.2632 0.6460
Si ×2 at 0.6208 0.7599 0.6767
Si ×2 at 0.8679 0.8073 0.4195
Si ×2 at 0.6805 0.1273 0.9533
Volume 36.9 Å³ per formula unit, formation energy 0 kcal/mol

### MgSi
Space group P1 (No. 1), 12 atoms in the conventional cell
Cell: a = 4.578 Å, b = 5.061 Å, c = 10.400 Å, α = 87.12 °, β = 80.11 °, γ = 85.90 °
Mg ×1 at 0.9074 0.6912 0.8928
Mg ×1 at 0.4854 0.8908 0.2445
Mg ×1 at 0.8239 0.5791 0.4723
Mg ×1 at 0.3626 0.0806 0.5311
Mg ×1 at 0.2490 0.4631 0.1082
Mg ×1 at 0.7083 0.2946 0.7457
Si ×1 at 0.4642 0.8313 0.7682
Si ×1 at 0.7137 0.3765 0.2246
Si ×1 at 0.8133 0.1927 0.0070
Si ×1 at 0.3016 0.9609 0.9915
Si ×1 at 0.2439 0.5627 0.6373
Si ×1 at 0.9266 0.0766 0.3767
Volume 39.4 Å³ per formula unit, formation energy 4 kcal/mol

### Mg2Si
Space group P1 (No. 1), 12 atoms in the conventional cell
Cell: a = 5.872 Å, b = 5.879 Å, c = 7.974 Å, α = 73.66 °, β = 73.17 °, γ = 60.68 °
Mg ×1 at 0.0428 0.0587 0.8075
Mg ×1 at 0.3171 0.3311 0.1653
Mg ×1 at 0.8244 0.2962 0.1827
Mg ×1 at 0.3874 0.8815 0.4539
Mg ×1 at 0.5730 0.5699 0.8227
Mg ×1 at 0.3713 0.3697 0.5284
Mg ×1 at 0.8649 0.8677 0.5484
Mg ×1 at 0.8213 0.8111 0.1500
Si ×1 at 0.8862 0.3949 0.4792
Si ×1 at 0.0867 0.5152 0.8637
Si ×1 at 0.4988 0.0784 0.8615
Si ×1 at 0.3258 0.8256 0.1372
Volume 56.6 Å³ per formula unit, formation energy 3 kcal/mol

### Mg3Si4
Space group P1 (No. 1), 14 atoms in the conventional cell
Cell: a = 3.766 Å, b = 7.901 Å, c = 10.282 Å, α = 67.58 °, β = 83.64 °, γ = 83.49 °
Mg ×1 at 0.6573 0.8871 0.5054
Mg ×1 at 0.3100 0.8559 0.2253
Mg ×1 at 0.3994 0.6558 0.0201
Mg ×1 at 0.9271 0.2829 0.0651
Mg ×1 at 0.0697 0.4747 0.5040
Mg ×1 at 0.0932 0.9547 0.7226
Si ×1 at 0.8332 0.2826 0.3548
Si ×1 at 0.3841 0.1550 0.2811
Si ×1 at 0.1409 0.6484 0.6743
Si ×1 at 0.6297 0.5120 0.8152
Si ×1 at 0.8573 0.6017 0.2272
Si ×1 at 0.6806 0.2053 0.8208
Si ×1 at 0.5718 0.1988 0.5921
Si ×1 at 0.1924 0.0316 0.9452
Volume 140.1 Å³ per formula unit, formation energy 17 kcal/mol

### Mg2Si
Space group P1 (No. 1), 12 atoms in the conventional cell
Cell: a = 5.429 Å, b = 6.863 Å, c = 7.030 Å, α = 73.56 °, β = 72.81 °, γ = 79.37 °
Mg ×1 at 0.2926 0.0641 0.7718
Mg ×1 at 0.4600 0.1388 0.2702
Mg ×1 at 0.9859 0.2699 0.1391
Mg ×1 at 0.4439 0.7066 0.5214
Mg ×1 at 0.4194 0.5643 0.9725
Mg ×1 at 0.0918 0.4815 0.4314
Mg ×1 at 0.8831 0.9355 0.5473
Mg ×1 at 0.8025 0.8277 0.0540
Si ×1 at 0.6283 0.3274 0.4927
Si ×1 at 0.9808 0.5658 0.8051
Si ×1 at 0.7782 0.2511 0.8140
Si ×1 at 0.2331 0.8674 0.1809
Volume 59.6 Å³ per formula unit, formation energy 1 kcal/mol

# Relaxed crystal structure (±5 kJ/mol per atom)

### Mg4Si3
Space group P-1 (No. 2), 14 atoms in the conventional cell
Cell: a = 6.040 Å, b = 7.046 Å, c = 7.666 Å, α = 115.30 °, β = 99.76 °, γ = 106.14 °
Mg ×2 at 0.5899 0.9168 0.1714
Mg ×2 at 0.0324 0.7442 0.8894
Mg ×2 at 0.8329 0.9868 0.6370
Mg ×2 at 0.5636 0.3817 0.3021
Si ×2 at 0.2775 0.4642 0.9660
Si ×2 at 0.0522 0.6827 0.4957
Si ×2 at 0.3705 0.6896 0.3491
Volume 133.6 Å³ per formula unit, formation energy 44 kJ/mol